## Polymorphs of Sr2MgReO6 (computed, ±7 meV/atom)

a) I4/m, 120.9 Å³ per formula unit, energy above the lowest 0 meV/atom
   Sr: 12 O at 2.61–2.97 Å
   Mg: 6 O at 2.04 Å
   Re: 6 O at 1.90–1.93 Å
   O: 1 Re at 1.93 Å, 1 Mg at 2.05 Å, 4 Sr at 2.76 Å
   O: 1 Re at 1.90 Å, 1 Mg at 2.04 Å, 4 Sr at 2.61–2.97 Å
b) Fm-3m, 120.9 Å³ per formula unit, energy above the lowest 3 meV/atom
   Sr: 12 O at 2.78 Å
   Mg: 6 O at 2.02 Å
   Re: 6 O at 1.90 Å
   O: 1 Re at 1.90 Å, 1 Mg at 2.02 Å, 4 Sr at 2.78 Å